Relaxed crystal structures (calculated, ±5 kJ/mol per atom)

SmPdZn
Space group P-62m (No. 189), 9 atoms in the conventional cell
Cell: a = 7.247 Å, c = 3.955 Å
Sm ×3 at 0.4099 0.0000 0.0000; neighbours 5 Pd at 2.95–2.97 Å, 6 Zn at 3.19–3.26 Å, 6 Sm at 3.80–3.95 Å
Zn ×3 at 0.7561 0.0000 0.5000; neighbours 4 Pd at 2.65–2.80 Å, 6 Sm at 3.19–3.26 Å
Pd ×1 at 0.0000 0.0000 0.0000; neighbours 6 Zn at 2.65 Å, 3 Sm at 2.97 Å
Pd ×2 at 0.3333 0.6667 0.5000; neighbours 3 Zn at 2.80 Å, 6 Sm at 2.95 Å
Volume 60.0 Å³ per formula unit, formation energy -214 kJ/mol

KCdCu4V3O13
Space group P2_1/m (No. 11), 44 atoms in the conventional cell
Cell: a = 8.364 Å, b = 6.147 Å, c = 10.711 Å, β = 97.51 °
K ×2 at 0.4884 0.7500 0.1067; neighbours 10 O at 2.76–3.16 Å
V ×2 at 0.5326 0.7500 0.7087; neighbours 4 O at 1.66–1.74 Å
V ×2 at 0.8558 0.7500 0.9935; neighbours 4 O at 1.67–1.89 Å
V ×2 at 0.8198 0.7500 0.3807; neighbours 4 O at 1.67–1.77 Å
Cd ×2 at 0.1915 0.7500 0.8656; neighbours 6 O at 2.20–2.45 Å
Cu ×2 at 0.3926 0.7500 0.3970; neighbours 5 O at 1.94–2.03 Å
Cu ×4 at 0.1104 0.5018 0.2771; neighbours 5 O at 1.91–2.46 Å
Cu ×2 at 0.1426 0.7500 0.5616; neighbours 5 O at 1.93–2.14 Å
O ×2 at 0.0177 0.7500 0.1028; neighbours 1 V at 1.67 Å, 2 Cu at 2.46 Å
O ×2 at 0.3789 0.7500 0.5819; neighbours 1 V at 1.74 Å, 2 Cu at 1.96–2.00 Å
O ×2 at 0.4490 0.7500 0.8406; neighbours 1 V at 1.66 Å, 1 Cd at 2.20 Å, 3 K at 2.83–3.16 Å
O ×2 at 0.1592 0.7500 0.3832; neighbours 4 Cu at 1.91–1.94 Å
O ×2 at 0.6205 0.7500 0.3812; neighbours 1 V at 1.67 Å, 1 Cu at 1.94 Å, 1 K at 3.00 Å
O ×2 at 0.9250 0.7500 0.8326; neighbours 1 V at 1.89 Å, 2 Cu at 1.94 Å, 1 Cd at 2.21 Å
O ×4 at 0.3476 0.0202 0.2885; neighbours 1 V at 1.73 Å, 2 Cu at 1.98–2.03 Å, 1 K at 2.92 Å
O ×2 at 0.9083 0.7500 0.5341; neighbours 1 V at 1.71 Å, 1 Cu at 1.94 Å
O ×4 at 0.7401 0.5304 0.0116; neighbours 1 V at 1.69 Å, 1 Cd at 2.20 Å, 2 K at 2.76–2.80 Å
O ×4 at 0.1246 0.4913 0.6930; neighbours 1 V at 1.77 Å, 2 Cu at 2.03–2.14 Å, 1 Cd at 2.45 Å
Volume 273.0 Å³ per formula unit, formation energy -3715 kJ/mol

ScAg4
Space group I4/m (No. 87), 10 atoms in the conventional cell
Cell: a = 6.546 Å, c = 4.045 Å
Sc ×2 at 0.0000 0.0000 0.0000; neighbours 12 Ag at 2.90–2.93 Å, 2 Sc at 4.05 Å
Ag ×8 at 0.6989 0.0994 0.5000; neighbours 9 Ag at 2.89–2.94 Å, 3 Sc at 2.90–2.93 Å
Volume 86.7 Å³ per formula unit, formation energy -82 kJ/mol

MgBi4Mo2O12
Space group P1 (No. 1), 19 atoms in the conventional cell
Cell: a = 5.467 Å, b = 5.556 Å, c = 8.872 Å, α = 102.84 °, β = 91.00 °, γ = 90.62 °
Mg ×1 at 0.9408 0.5172 0.9403; neighbours 5 O at 1.99–2.07 Å
Bi ×1 at 0.5690 0.7563 0.6807; neighbours 6 O at 2.17–2.85 Å
Bi ×1 at 0.4756 0.1682 0.3411; neighbours 6 O at 2.17–2.79 Å
Bi ×1 at 0.0088 0.6692 0.3597; neighbours 5 O at 2.19–2.61 Å
Bi ×1 at 0.0175 0.2370 0.6198; neighbours 6 O at 2.11–2.87 Å
Mo ×1 at 0.9752 0.0360 0.0162; neighbours 6 O at 1.81–2.11 Å
Mo ×1 at 0.4628 0.5320 0.0209; neighbours 6 O at 1.76–2.09 Å
O ×1 at 0.1147 0.1003 0.2083; neighbours 1 Mo at 1.81 Å, 1 Bi at 2.26 Å
O ×1 at 0.6292 0.4719 0.8097; neighbours 1 Mg at 2.02 Å, 1 Mo at 2.06 Å, 2 Bi at 2.17–2.87 Å
O ×1 at 0.2551 0.4467 0.4854; neighbours 4 Bi at 2.17–2.72 Å
O ×1 at 0.2266 0.7469 0.9596; neighbours 2 Mo at 1.92–2.11 Å, 1 Mg at 1.99 Å
O ×1 at 0.7727 0.4956 0.5112; neighbours 4 Bi at 2.17–2.62 Å
O ×1 at 0.7436 0.7980 0.0632; neighbours 2 Mo at 1.94–2.09 Å, 1 Mg at 2.03 Å
O ×1 at 0.4289 0.5910 0.2231; neighbours 1 Mo at 1.76 Å, 2 Bi at 2.61–2.79 Å
O ×1 at 0.7385 0.2897 0.0480; neighbours 2 Mo at 1.90–2.08 Å, 1 Mg at 2.07 Å
O ×1 at 0.2090 0.2803 0.9514; neighbours 2 Mo at 1.95–2.04 Å, 1 Mg at 2.00 Å
O ×1 at 0.9042 0.9238 0.7928; neighbours 1 Mo at 1.97 Å, 2 Bi at 2.17–2.64 Å
O ×1 at 0.7700 0.9777 0.4861; neighbours 4 Bi at 2.11–2.59 Å
O ×1 at 0.2579 0.9621 0.4824; neighbours 4 Bi at 2.19–2.85 Å
Volume 262.7 Å³ per formula unit, formation energy -2961 kJ/mol

Ca2IrO4
Space group Cm (No. 8), 42 atoms in the conventional cell
Cell: a = 9.495 Å, b = 16.444 Å, c = 3.213 Å, β = 90.21 °
Ca ×2 at 0.0000 0.0000 0.0027; neighbours 6 O at 2.32–2.36 Å
Ca ×4 at 0.5000 0.8333 0.4985; neighbours 9 O at 2.44–2.79 Å
Ca ×2 at 0.3163 0.0000 0.5002; neighbours 7 O at 2.25–2.61 Å
Ca ×4 at 0.8418 0.1581 0.4991; neighbours 7 O at 2.25–2.61 Å
Ir ×2 at 0.6787 0.0000 0.9938; neighbours 6 O at 1.98–2.11 Å
Ir ×4 at 0.1607 0.8394 0.0052; neighbours 6 O at 1.98–2.11 Å
O ×2 at 0.8206 0.0000 0.4908; neighbours 2 Ir at 2.09–2.11 Å, 4 Ca at 2.32–2.61 Å
O ×4 at 0.5896 0.4103 0.5096; neighbours 2 Ir at 2.08–2.11 Å, 4 Ca at 2.33–2.61 Å
O ×2 at 0.5529 0.0000 0.5017; neighbours 2 Ir at 1.98–2.03 Å, 3 Ca at 2.25–2.79 Å
O ×4 at 0.2236 0.7765 0.4968; neighbours 2 Ir at 1.98–2.03 Å, 3 Ca at 2.25–2.79 Å
O ×4 at 0.6783 0.1216 0.0002; neighbours 1 Ir at 2.00 Å, 4 Ca at 2.31–2.45 Å
O ×4 at 0.4784 0.2784 0.9975; neighbours 1 Ir at 2.00 Å, 4 Ca at 2.31–2.45 Å
O ×4 at 0.3433 0.1000 0.9987; neighbours 1 Ir at 2.00 Å, 4 Ca at 2.31–2.45 Å
Volume 83.6 Å³ per formula unit, formation energy -1519 kJ/mol

MgFe2Sb2O8
Space group Cm (No. 8), 26 atoms in the conventional cell
Cell: a = 9.495 Å, b = 6.217 Å, c = 6.725 Å, β = 134.54 °
Mg ×2 at 0.2419 0.5000 0.0245; neighbours 6 O at 1.93–2.31 Å
Fe ×2 at 0.2386 0.5000 0.4065; neighbours 6 O at 1.91–2.43 Å
Fe ×2 at 0.9646 0.5000 0.4392; neighbours 6 O at 1.92–2.42 Å
Sb ×2 at 0.2655 0.0000 0.7390; neighbours 6 O at 1.93–2.07 Å
Sb ×2 at 0.5450 0.5000 0.0214; neighbours 6 O at 1.93–2.12 Å
O ×4 at 0.2303 0.2356 0.2015; neighbours 1 Sb at 1.93 Å, 1 Mg at 2.08 Å, 2 Fe at 2.11–2.16 Å
O ×4 at 0.7801 0.1823 0.7649; neighbours 2 Sb at 1.98–2.12 Å, 1 Mg at 2.31 Å, 2 Fe at 2.42 Å
O ×2 at 0.4577 0.0000 0.7183; neighbours 1 Fe at 1.92 Å, 1 Sb at 1.93 Å, 1 Mg at 1.93 Å
O ×2 at 0.0388 0.0000 0.3134; neighbours 2 Sb at 2.01–2.05 Å, 1 Mg at 2.01 Å
O ×2 at 0.9568 0.5000 0.1452; neighbours 2 Fe at 1.91 Å, 1 Sb at 1.95 Å
O ×2 at 0.0359 0.0000 0.7144; neighbours 2 Sb at 2.00–2.07 Å, 1 Fe at 2.01 Å
Volume 141.5 Å³ per formula unit, formation energy -2159 kJ/mol

Sm6Ge3S14
Space group P3 (No. 143), 23 atoms in the conventional cell
Cell: a = 10.034 Å, c = 5.694 Å
Sm ×3 at 0.9760 0.4359 0.7567; neighbours 8 S at 2.82–3.09 Å
Sm ×3 at 0.6936 0.8987 0.2477; neighbours 8 S at 2.82–3.08 Å
Ge ×1 at 0.6667 0.3333 0.1731; neighbours 4 S at 2.16–2.22 Å
Ge ×1 at 0.0000 0.0000 0.6644; neighbours 4 S at 2.17–2.22 Å
Ge ×1 at 0.3333 0.6667 0.5112; neighbours 3 S at 2.62 Å
S ×3 at 0.8151 0.5638 0.0149; neighbours 1 Ge at 2.22 Å, 3 Sm at 2.82–2.95 Å
S ×3 at 0.8508 0.7690 0.5090; neighbours 1 Ge at 2.22 Å, 3 Sm at 2.82–2.99 Å
S ×1 at 0.6667 0.3333 0.5532; neighbours 1 Ge at 2.16 Å, 3 Sm at 2.97 Å
S ×1 at 0.0000 0.0000 0.0456; neighbours 1 Ge at 2.17 Å, 3 Sm at 2.95 Å
S ×3 at 0.0783 0.5040 0.2748; neighbours 1 Ge at 2.62 Å, 4 Sm at 2.82–3.09 Å
S ×3 at 0.5939 0.8347 0.7667; neighbours 4 Sm at 2.82–3.08 Å
Volume 496.5 Å³ per formula unit, formation energy -3808 kJ/mol

MgCoO2
Space group C2/m (No. 12), 32 atoms in the conventional cell
Cell: a = 15.944 Å, b = 2.963 Å, c = 8.172 Å, β = 91.13 °
Mg ×4 at 0.6341 0.5000 0.4260; neighbours 5 O at 1.97–2.20 Å
Mg ×4 at 0.5655 0.5000 0.7540; neighbours 5 O at 1.92–2.17 Å
Co ×4 at 0.2870 0.0000 0.2498; neighbours 4 O at 1.93–2.05 Å
Co ×4 at 0.6084 0.0000 0.1251; neighbours 4 O at 1.88–2.09 Å
O ×4 at 0.2913 0.0000 0.7060; neighbours 3 Co at 1.98–2.09 Å, 2 Mg at 2.20 Å
O ×4 at 0.3809 0.0000 0.1038; neighbours 2 Co at 1.88–1.93 Å, 2 Mg at 2.06 Å
O ×4 at 0.3864 0.0000 0.4136; neighbours 4 Mg at 2.01–2.17 Å, 1 Co at 2.05 Å
O ×4 at 0.5545 0.5000 0.2379; neighbours 2 Mg at 1.92–1.97 Å, 2 Co at 1.95 Å
Volume 48.2 Å³ per formula unit, formation energy -753 kJ/mol